Cu2AuZn polymorphs (calculated, ±3 kJ/mol)

a) R3m, 55.3 Å³ per formula unit, energy above the lowest 51.7 kJ/mol; a = 2.751 Å, c = 25.333 Å
   Zn (0.000, 0.000, 0.245): 3 Cu at 2.57 Å, 6 Zn at 2.75 Å, 3 Au at 2.77 Å
   Cu (0.333, 0.667, 0.165): 9 Cu at 2.52–2.75 Å, 3 Zn at 2.57 Å
   Cu (0.667, 0.333, 0.088): 9 Cu at 2.52–2.75 Å, 3 Au at 2.71 Å
   Au (0.000, 0.000, 0.001): 3 Cu at 2.71 Å, 6 Au at 2.75 Å, 3 Zn at 2.77 Å

b) I4/mmm, 54.0 Å³ per formula unit, energy above the lowest 0.0 kJ/mol; a = 3.784 Å, c = 7.548 Å
   Zn (0.000, 0.000, 0.000): 8 Cu at 2.67 Å, 4 Au at 2.68 Å
   Cu (0.000, 0.500, 0.750): 4 Zn at 2.67 Å, 4 Au at 2.67 Å, 4 Cu at 2.68 Å
   Au (0.500, 0.500, 0.000): 8 Cu at 2.67 Å, 4 Zn at 2.68 Å


Cu2BiVO6 polymorphs (±7 meV/atom)

1) C2/m, 126.5 Å³ per formula unit, relative energy 2 meV/atom; a = 16.255 Å, b = 7.781 Å, c = 13.444 Å, β = 116.8 °
   V: 4 O at 1.66–1.79 Å
   Cu: 4 to 5 O at 1.92–2.20 Å
   Bi: 4 to 7 O at 2.18–2.83 Å
   O: 0 to 1 V at 1.66–1.79 Å, 0 to 2 Cu at 1.92–2.20 Å, 0 to 2 Bi at 2.18–2.83 Å

2) P2_1/c, 126.5 Å³ per formula unit, relative energy 0 meV/atom; a = 13.441 Å, b = 7.798 Å, c = 16.204 Å, β = 116.6 °
   V: 4 O at 1.66–1.78 Å
   Cu: 4 to 5 O at 1.92–2.28 Å
   Bi: 5 to 6 O at 2.16–2.82 Å
   O: 0 to 1 V at 1.66–1.78 Å, 0 to 2 Cu at 1.92–2.28 Å, 0 to 2 Bi at 2.16–2.82 Å


Cu2CO5 polymorphs (±1.2 kcal/mol)

A) P2_1/c, 79.3 Å³ per formula unit, energy above the lowest 2.3 kcal/mol; a = 2.946 Å, b = 12.363 Å, c = 8.744 Å, β = 94.9 °
   Cu (0.614, 0.223, 0.982): 6 O at 1.85–2.35 Å
   Cu (0.122, 0.116, 0.249): 6 O at 1.85–2.26 Å
   C (0.030, 0.367, 0.213): 3 O at 1.22–1.32 Å
   O (0.194, 0.360, 0.357): 1 C at 1.31 Å, 2 Cu at 1.89–2.35 Å
   O (0.059, 0.278, 0.131): 1 C at 1.32 Å, 3 Cu at 1.89–2.28 Å
   O (0.840, 0.449, 0.163): 1 C at 1.22 Å, 1 Cu at 2.20 Å
   O (0.638, 0.148, 0.376): 3 Cu at 1.85–1.92 Å
   O (0.601, 0.100, 0.112): 3 Cu at 1.88–1.94 Å
B) P2_1/c, 80.2 Å³ per formula unit, energy above the lowest 0.0 kcal/mol; a = 2.945 Å, b = 8.811 Å, c = 12.599 Å, β = 101.2 °
   Cu (0.478, 0.016, 0.724): 6 O at 1.85–2.37 Å
   Cu (0.108, 0.252, 0.880): 6 O at 1.87–2.32 Å
   C (0.141, 0.285, 0.631): 3 O at 1.21–1.33 Å
   O (0.032, 0.141, 0.645): 1 C at 1.32 Å, 2 Cu at 1.85–2.35 Å
   O (0.099, 0.371, 0.715): 1 C at 1.33 Å, 3 Cu at 1.85–2.37 Å
   O (0.259, 0.333, 0.550): 1 C at 1.21 Å, 1 Cu at 2.24 Å
   O (0.581, 0.125, 0.851): 3 Cu at 1.85–1.89 Å
   O (0.625, 0.387, 0.898): 3 Cu at 1.88–1.91 Å